Relaxed crystal structures (computed, ±0.03 eV per atom)

KMgMn16O32
Space group Pm (No. 6), 50 atoms in the conventional cell
Cell: a = 9.276 Å, b = 5.724 Å, c = 10.285 Å, β = 92.10 °
K ×1 at 0.4975 0.0000 0.5739; neighbours 11 O at 2.49–3.42 Å
Mg ×1 at 0.5215 0.0000 0.3253; neighbours 5 O at 1.96–2.02 Å
Mn ×1 at 0.1726 0.5000 0.6466; neighbours 6 O at 1.88–1.92 Å
Mn ×1 at 0.1684 0.0000 0.6489; neighbours 6 O at 1.86–1.93 Å
Mn ×1 at 0.3467 0.5000 0.1627; neighbours 6 O at 1.90–2.02 Å
Mn ×1 at 0.3224 0.0000 0.1474; neighbours 6 O at 1.82–2.06 Å
Mn ×1 at 0.6657 0.0000 0.8486; neighbours 6 O at 1.88–1.92 Å
Mn ×1 at 0.6616 0.5000 0.8454; neighbours 6 O at 1.89–1.93 Å
Mn ×1 at 0.8344 0.0000 0.3576; neighbours 6 O at 1.84–1.96 Å
Mn ×1 at 0.8233 0.5000 0.3646; neighbours 6 O at 1.90–2.02 Å
Mn ×2 at 0.6821 0.7479 0.1440; neighbours 6 O at 1.87–1.98 Å
Mn ×2 at 0.8418 0.7496 0.6657; neighbours 6 O at 1.87–1.92 Å
Mn ×2 at 0.1616 0.7507 0.3439; neighbours 6 O at 1.88–1.95 Å
Mn ×2 at 0.3240 0.7499 0.8563; neighbours 6 O at 1.87–1.94 Å
O ×2 at 0.9617 0.7528 0.3674; neighbours 3 Mn at 1.84–1.93 Å
O ×2 at 0.6971 0.7485 0.9631; neighbours 3 Mn at 1.87–1.89 Å
O ×2 at 0.3038 0.7532 0.0364; neighbours 3 Mn at 1.82–1.98 Å
O ×2 at 0.0402 0.7492 0.6393; neighbours 3 Mn at 1.86–1.88 Å
O ×1 at 0.4591 0.0000 0.8564; neighbours 3 Mn at 1.90–1.92 Å, 1 K at 2.94 Å
O ×1 at 0.4578 0.5000 0.8632; neighbours 3 Mn at 1.89 Å
O ×1 at 0.1970 0.0000 0.4640; neighbours 3 Mn at 1.91–1.93 Å, 1 K at 2.97 Å
O ×1 at 0.1951 0.5000 0.4619; neighbours 3 Mn at 1.90–1.92 Å
O ×1 at 0.8048 0.5000 0.5479; neighbours 3 Mn at 1.90 Å
O ×1 at 0.8037 0.0000 0.5455; neighbours 3 Mn at 1.92–1.96 Å, 1 K at 2.87 Å
O ×1 at 0.5490 0.5000 0.1391; neighbours 3 Mn at 1.88–1.90 Å
O ×1 at 0.5433 0.0000 0.1370; neighbours 3 Mn at 1.93–2.06 Å, 1 Mg at 1.96 Å
O ×1 at 0.8124 0.5000 0.1755; neighbours 3 Mn at 1.88–1.94 Å
O ×1 at 0.8152 0.0000 0.1703; neighbours 3 Mn at 1.91–1.93 Å
O ×1 at 0.8584 0.0000 0.7878; neighbours 3 Mn at 1.91 Å
O ×1 at 0.8571 0.5000 0.7877; neighbours 3 Mn at 1.90–1.93 Å
O ×1 at 0.1891 0.0000 0.8333; neighbours 3 Mn at 1.90 Å
O ×1 at 0.1899 0.5000 0.8328; neighbours 3 Mn at 1.91 Å
O ×1 at 0.1520 0.5000 0.2235; neighbours 3 Mn at 1.90–1.93 Å
O ×1 at 0.1394 0.0000 0.2189; neighbours 3 Mn at 1.87–1.93 Å
O ×2 at 0.3059 0.7501 0.6681; neighbours 3 Mn at 1.90–1.94 Å, 1 K at 2.50 Å
O ×2 at 0.3600 0.7714 0.2879; neighbours 3 Mn at 1.95–2.02 Å, 1 Mg at 2.02 Å, 1 K at 3.42 Å
O ×2 at 0.6833 0.7679 0.3363; neighbours 3 Mn at 1.94–2.02 Å, 1 Mg at 2.00 Å, 1 K at 3.32 Å
O ×2 at 0.6482 0.7506 0.7236; neighbours 3 Mn at 1.91–1.92 Å, 1 K at 2.49 Å
Volume 545.8 Å³ per formula unit, formation energy -94.30 eV per formula unit

K8MgMn4O16
Space group P1 (No. 1), 29 atoms in the conventional cell
Cell: a = 6.111 Å, b = 7.702 Å, c = 10.327 Å, α = 88.30 °, β = 84.09 °, γ = 87.09 °
K ×1 at 0.6761 0.6277 0.0431; neighbours 8 O at 2.61–3.50 Å
K ×1 at 0.2757 0.5374 0.3070; neighbours 7 O at 2.71–3.06 Å
K ×1 at 0.2356 0.8608 0.5897; neighbours 9 O at 2.69–3.53 Å
K ×1 at 0.3382 0.0274 0.2367; neighbours 7 O at 2.62–3.15 Å
K ×1 at 0.7288 0.0071 0.7868; neighbours 8 O at 2.63–3.48 Å
K ×1 at 0.7939 0.1893 0.4360; neighbours 8 O at 2.63–3.32 Å
K ×1 at 0.7534 0.5021 0.7018; neighbours 9 O at 2.69–3.45 Å
K ×1 at 0.2593 0.2834 0.9295; neighbours 8 O at 2.65–3.48 Å
Mg ×1 at 0.8906 0.9045 0.1831; neighbours 5 O at 2.00–2.06 Å
Mn ×1 at 0.7461 0.2082 0.0714; neighbours 4 O at 1.66–1.73 Å
Mn ×1 at 0.2715 0.2998 0.5878; neighbours 4 O at 1.64–1.66 Å
Mn ×1 at 0.7862 0.7375 0.4186; neighbours 4 O at 1.65–1.74 Å
Mn ×1 at 0.1869 0.7599 0.9143; neighbours 4 O at 1.63–1.71 Å
O ×1 at 0.6808 0.9957 0.0504; neighbours 1 Mn at 1.73 Å, 1 Mg at 2.06 Å, 3 K at 2.70–2.84 Å
O ×1 at 0.5303 0.3189 0.1474; neighbours 1 Mn at 1.67 Å, 4 K at 2.68–2.95 Å
O ×1 at 0.3328 0.2261 0.4384; neighbours 1 Mn at 1.66 Å, 5 K at 2.62–3.32 Å
O ×1 at 0.6368 0.7825 0.2865; neighbours 1 Mn at 1.74 Å, 1 Mg at 2.04 Å, 3 K at 2.63–2.96 Å
O ×1 at 0.2473 0.5122 0.5810; neighbours 1 Mn at 1.64 Å, 4 K at 2.69–3.45 Å
O ×1 at 0.0457 0.2059 0.6496; neighbours 1 Mn at 1.65 Å, 5 K at 2.78–3.37 Å
O ×1 at 0.9551 0.1603 0.1703; neighbours 1 Mn at 1.73 Å, 1 Mg at 2.03 Å, 3 K at 2.65–3.10 Å
O ×1 at 0.1153 0.7536 0.0786; neighbours 1 Mn at 1.71 Å, 1 Mg at 2.00 Å, 4 K at 2.96–3.50 Å
O ×1 at 0.8257 0.3064 0.9302; neighbours 1 Mn at 1.66 Å, 5 K at 2.65–3.48 Å
O ×1 at 0.9714 0.7166 0.8385; neighbours 1 Mn at 1.65 Å, 4 K at 2.69–3.10 Å
O ×1 at 0.0183 0.8480 0.3573; neighbours 1 Mn at 1.74 Å, 1 Mg at 2.06 Å, 4 K at 2.64–3.00 Å
O ×1 at 0.8448 0.5269 0.4350; neighbours 1 Mn at 1.65 Å, 3 K at 2.63–2.83 Å
O ×1 at 0.4780 0.2427 0.6752; neighbours 1 Mn at 1.66 Å, 5 K at 2.63–3.53 Å
O ×1 at 0.6818 0.8298 0.5576; neighbours 1 Mn at 1.67 Å, 5 K at 2.71–3.46 Å
O ×1 at 0.3844 0.6109 0.8766; neighbours 1 Mn at 1.65 Å, 3 K at 2.61–2.85 Å
O ×1 at 0.2689 0.9518 0.8660; neighbours 1 Mn at 1.63 Å, 4 K at 2.65–3.48 Å
Volume 482.7 Å³ per formula unit, formation energy -52.91 eV per formula unit

KMgMn4O8
Space group P-1 (No. 2), 14 atoms in the conventional cell
Cell: a = 5.801 Å, b = 6.000 Å, c = 6.208 Å, α = 63.36 °, β = 62.73 °, γ = 62.70 °
K ×1 at 0.5000 0.0000 0.5000; neighbours 6 O at 2.45–2.48 Å
Mg ×1 at 0.0000 0.5000 0.5000; neighbours 6 O at 2.16–2.25 Å
Mn ×1 at 0.0000 0.0000 0.0000; neighbours 6 O at 1.93–2.25 Å
Mn ×1 at 0.5000 0.5000 0.0000; neighbours 6 O at 1.90–1.94 Å
Mn ×1 at 0.5000 0.0000 0.0000; neighbours 6 O at 2.10–2.27 Å
Mn ×1 at 0.0000 0.5000 0.0000; neighbours 6 O at 1.88–1.93 Å
O ×2 at 0.7428 0.2480 0.8104; neighbours 3 Mn at 1.94–2.10 Å, 1 Mg at 2.25 Å
O ×2 at 0.2553 0.6842 0.8059; neighbours 3 Mn at 1.88–2.25 Å, 1 K at 2.45 Å
O ×2 at 0.7622 0.6909 0.7936; neighbours 3 Mn at 1.93–2.27 Å, 1 Mg at 2.16 Å, 1 K at 2.45 Å
O ×2 at 0.1942 0.2536 0.8082; neighbours 3 Mn at 1.92–2.17 Å, 1 Mg at 2.24 Å, 1 K at 2.48 Å
Volume 162.7 Å³ per formula unit, formation energy -28.41 eV per formula unit

KMgMn4O8
Space group P1 (No. 1), 14 atoms in the conventional cell
Cell: a = 2.918 Å, b = 7.276 Å, c = 7.492 Å, α = 77.88 °, β = 79.49 °, γ = 81.50 °
K ×1 at 0.6086 0.9403 0.9027; neighbours 9 O at 2.53–3.26 Å
Mg ×1 at 0.3568 0.2081 0.1679; neighbours 5 O at 1.99–2.05 Å
Mn ×1 at 0.8217 0.8326 0.4890; neighbours 6 O at 1.88–1.96 Å
Mn ×1 at 0.6587 0.5579 0.1873; neighbours 6 O at 1.92–2.54 Å
Mn ×1 at 0.3171 0.4696 0.8137; neighbours 6 O at 1.88–2.37 Å
Mn ×1 at 0.0908 0.2013 0.5244; neighbours 6 O at 1.84–2.42 Å
O ×1 at 0.4661 0.2677 0.6676; neighbours 3 Mn at 1.84–1.99 Å, 1 K at 2.68 Å
O ×1 at 0.7959 0.6108 0.6745; neighbours 3 Mn at 1.88–2.03 Å, 1 K at 3.16 Å
O ×1 at 0.1544 0.4159 0.3173; neighbours 3 Mn at 1.92–1.96 Å, 1 Mg at 2.02 Å
O ×1 at 0.4268 0.7697 0.3445; neighbours 3 Mn at 1.88–2.09 Å, 1 K at 3.26 Å
O ×1 at 0.2269 0.9291 0.6202; neighbours 3 Mn at 1.94–1.97 Å, 2 K at 2.53–2.59 Å
O ×1 at 0.1984 0.6407 0.0174; neighbours 3 Mn at 1.92–2.12 Å, 2 K at 2.56–2.66 Å
O ×1 at 0.8208 0.0918 0.3480; neighbours 3 Mn at 1.96–2.42 Å, 2 Mg at 2.03–2.05 Å
O ×1 at 0.8995 0.3051 0.9902; neighbours 3 Mn at 1.96–2.54 Å, 2 Mg at 1.99–2.01 Å, 2 K at 3.13–3.22 Å
Volume 151.9 Å³ per formula unit, formation energy -28.65 eV per formula unit

K4MgMo2O8
Space group P1 (No. 1), 15 atoms in the conventional cell
Cell: a = 6.669 Å, b = 6.968 Å, c = 7.075 Å, α = 66.53 °, β = 77.64 °, γ = 63.94 °
K ×1 at 0.6989 0.6688 0.2105; neighbours 7 O at 2.54–3.19 Å
K ×1 at 0.5275 0.1509 0.7869; neighbours 5 O at 2.50–3.15 Å
K ×1 at 0.8700 0.5093 0.7631; neighbours 5 O at 2.59–2.89 Å
K ×1 at 0.2267 0.5966 0.2806; neighbours 8 O at 2.53–3.51 Å
Mg ×1 at 0.2269 0.1016 0.3143; neighbours 4 O at 1.96–1.99 Å
Mo ×1 at 0.7338 0.1238 0.2730; neighbours 4 O at 1.78–1.88 Å
Mo ×1 at 0.2130 0.8697 0.7469; neighbours 4 O at 1.79–1.91 Å
O ×1 at 0.9825 0.1921 0.1429; neighbours 1 Mo at 1.88 Å, 1 Mg at 1.96 Å, 3 K at 2.71–3.51 Å
O ×1 at 0.4403 0.7740 0.9036; neighbours 1 Mo at 1.79 Å, 4 K at 2.71–2.86 Å
O ×1 at 0.9779 0.8047 0.8794; neighbours 1 Mo at 1.79 Å, 4 K at 2.79–3.09 Å
O ×1 at 0.4816 0.1695 0.1552; neighbours 1 Mo at 1.88 Å, 1 Mg at 1.96 Å, 3 K at 2.61–3.09 Å
O ×1 at 0.1440 0.1797 0.5703; neighbours 1 Mo at 1.91 Å, 1 Mg at 1.99 Å, 3 K at 2.87–3.15 Å
O ×1 at 0.8420 0.8228 0.4039; neighbours 1 Mo at 1.78 Å, 3 K at 2.53–2.59 Å
O ×1 at 0.6128 0.3175 0.4104; neighbours 1 Mo at 1.78 Å, 3 K at 2.50–2.54 Å
O ×1 at 0.3137 0.7857 0.5092; neighbours 1 Mo at 1.89 Å, 1 Mg at 1.97 Å, 2 K at 2.73–2.99 Å
Volume 270.6 Å³ per formula unit, formation energy -30.68 eV per formula unit

KMgMoO3
Space group Imm2 (No. 44), 12 atoms in the conventional cell
Cell: a = 3.188 Å, b = 4.237 Å, c = 11.099 Å
K ×2 at 0.5000 0.0000 0.1699; neighbours 8 O at 2.65–2.83 Å
Mg ×2 at 0.0000 0.5000 0.3470; neighbours 5 O at 1.99–2.13 Å
Mo ×2 at 0.0000 0.5000 0.9932; neighbours 5 O at 1.93–2.15 Å
O ×2 at 0.0000 0.0000 0.9596; neighbours 2 Mg at 2.03 Å, 2 Mo at 2.15 Å, 2 K at 2.83 Å
O ×2 at 0.0000 0.5000 0.1674; neighbours 1 Mo at 1.93 Å, 1 Mg at 1.99 Å, 4 K at 2.65 Å
O ×2 at 0.0000 0.0000 0.3629; neighbours 2 Mg at 2.13 Å, 2 Mo at 2.15 Å, 2 K at 2.67 Å
Volume 75.0 Å³ per formula unit, formation energy -11.52 eV per formula unit

K4MgMo2O8
Space group P1 (No. 1), 15 atoms in the conventional cell
Cell: a = 5.836 Å, b = 6.006 Å, c = 7.889 Å, α = 86.07 °, β = 73.69 °, γ = 61.95 °
K ×1 at 0.7270 0.6177 0.9284; neighbours 9 O at 2.52–3.50 Å
K ×1 at 0.0334 0.4744 0.4722; neighbours 6 O at 2.57–3.53 Å
K ×1 at 0.4555 0.7805 0.3361; neighbours 8 O at 2.66–3.47 Å
K ×1 at 0.5987 0.1659 0.6106; neighbours 9 O at 2.54–3.42 Å
Mg ×1 at 0.3179 0.3033 0.0451; neighbours 5 O at 2.00–2.18 Å
Mo ×1 at 0.1812 0.8622 0.7999; neighbours 5 O at 1.81–2.17 Å, 1 Mo at 2.75 Å
Mo ×1 at 0.8786 0.1063 0.1301; neighbours 5 O at 1.74–2.06 Å, 1 Mo at 2.75 Å
O ×1 at 0.2548 0.0257 0.9641; neighbours 2 Mo at 1.93–2.06 Å, 1 Mg at 2.04 Å, 4 K at 2.64–3.50 Å
O ×1 at 0.9385 0.3731 0.1936; neighbours 1 Mo at 1.92 Å, 1 Mg at 2.05 Å, 3 K at 2.59–2.72 Å
O ×1 at 0.7509 0.0600 0.9358; neighbours 2 Mo at 1.97–2.17 Å, 1 Mg at 2.18 Å, 3 K at 2.73–3.28 Å
O ×1 at 0.2066 0.5495 0.8515; neighbours 1 Mo at 1.84 Å, 1 Mg at 2.07 Å, 4 K at 2.52–3.53 Å
O ×1 at 0.9343 0.8769 0.2827; neighbours 1 Mo at 1.74 Å, 4 K at 2.66–3.02 Å
O ×1 at 0.0704 0.0546 0.6241; neighbours 1 Mo at 1.81 Å, 4 K at 2.54–3.42 Å
O ×1 at 0.5404 0.7235 0.6622; neighbours 1 Mo at 1.86 Å, 5 K at 2.54–3.25 Å
O ×1 at 0.4915 0.3342 0.2220; neighbours 1 Mo at 1.95 Å, 1 Mg at 2.00 Å, 5 K at 2.63–3.47 Å
Volume 233.6 Å³ per formula unit, formation energy -31.67 eV per formula unit

K2Mg2Mo3O12
Space group P2_13 (No. 198), 76 atoms in the conventional cell
Cell: a = 10.689 Å
K ×4 at 0.5544 0.5544 0.5544; neighbours 6 O at 2.93–3.29 Å
K ×4 at 0.3217 0.3217 0.3217; neighbours 9 O at 2.96–3.16 Å
Mg ×4 at 0.8394 0.8394 0.8394; neighbours 6 O at 2.02–2.04 Å
Mg ×4 at 0.1148 0.1148 0.1148; neighbours 6 O at 2.08 Å
Mo ×12 at 0.5296 0.7002 0.8816; neighbours 4 O at 1.74–1.77 Å
O ×12 at 0.5181 0.5446 0.8258; neighbours 1 Mo at 1.77 Å, 1 Mg at 2.09 Å, 1 K at 2.93 Å
O ×12 at 0.7765 0.9687 0.9648; neighbours 1 Mo at 1.76 Å, 1 Mg at 2.04 Å, 1 K at 2.96 Å
O ×12 at 0.5547 0.2970 0.7228; neighbours 1 Mo at 1.77 Å, 1 Mg at 2.08 Å, 2 K at 3.16–3.29 Å
O ×12 at 0.6866 0.7424 0.8952; neighbours 1 Mo at 1.74 Å, 1 Mg at 2.02 Å, 1 K at 3.14 Å
Volume 305.3 Å³ per formula unit, formation energy -44.67 eV per formula unit


Relaxed crystal structures (±3 kJ/mol per atom)

### K4MgMo3O12
Space group P-1 (No. 2), 40 atoms in the conventional cell
Cell: a = 7.690 Å, b = 9.804 Å, c = 9.942 Å, α = 92.80 °, β = 106.58 °, γ = 105.71 °
K ×1; neighbours 6 O at 2.70–2.80 Å
K ×2; neighbours 7 O at 2.59–3.45 Å
K ×2; neighbours 8 O at 2.71–3.32 Å
K ×2; neighbours 6 O at 2.58–2.80 Å
K ×1; neighbours 8 O at 2.81–3.30 Å
Mg ×2; neighbours 5 O at 1.99–2.13 Å
Mo ×2; neighbours 4 O at 1.74–1.79 Å
Mo ×2; neighbours 4 O at 1.75–1.80 Å
Mo ×2; neighbours 4 O at 1.75–1.79 Å
O ×2; neighbours 1 Mo at 1.74 Å, 4 K at 2.58–3.45 Å
O ×2; neighbours 1 Mo at 1.77 Å, 3 K at 2.73–2.81 Å
O ×2; neighbours 1 Mo at 1.76 Å, 3 K at 2.70–2.99 Å
O ×2; neighbours 1 Mo at 1.80 Å, 1 Mg at 2.03 Å, 2 K at 2.83–2.98 Å
O ×2; neighbours 1 Mo at 1.78 Å, 1 Mg at 1.99 Å, 1 K at 2.83 Å
O ×2; neighbours 1 Mo at 1.75 Å, 3 K at 2.60–3.32 Å
O ×2; neighbours 1 Mo at 1.75 Å, 3 K at 2.59–3.01 Å
O ×2; neighbours 1 Mo at 1.78 Å, 1 Mg at 2.02 Å, 1 K at 2.70 Å
O ×2; neighbours 1 Mo at 1.79 Å, 1 Mg at 2.13 Å
O ×2; neighbours 1 Mo at 1.75 Å, 3 K at 2.71–2.76 Å
O ×2; neighbours 1 Mo at 1.75 Å, 3 K at 2.72–2.97 Å
O ×2; neighbours 1 Mo at 1.79 Å, 1 Mg at 2.00 Å, 2 K at 2.76–3.00 Å
Volume 342.5 Å³ per formula unit, formation energy -4432 kJ/mol

### KMgMoO3
Space group R3m (No. 160), 18 atoms in the conventional cell
Cell: a = 5.662 Å, c = 8.474 Å
K ×3; neighbours 9 O at 2.53–2.98 Å
Mg ×3; neighbours 3 O at 1.92 Å
Mo ×3; neighbours 6 O at 2.10–2.23 Å
O ×9; neighbours 1 Mg at 1.92 Å, 2 Mo at 2.10–2.23 Å, 3 K at 2.53–2.98 Å
Volume 78.4 Å³ per formula unit, formation energy -920 kJ/mol